## Relaxed crystal structures (calculated, ±0.05 eV per atom)

### BaAs2O5
Space group P-1 (No. 2), 32 atoms in the conventional cell
Cell: a = 8.154 Å, b = 8.619 Å, c = 8.672 Å, α = 92.03 °, β = 91.25 °, γ = 103.42 °
Ba ×2 at 0.2572 0.0215 0.1403; neighbours 10 O at 2.68–3.07 Å
Ba ×2 at 0.2455 0.8902 0.5920; neighbours 9 O at 2.67–3.23 Å
As ×2 at 0.5022 0.7288 0.2553; neighbours 3 O at 1.70–1.84 Å
As ×2 at 0.3745 0.6583 0.9071; neighbours 3 O at 1.69–1.83 Å
As ×2 at 0.9713 0.6683 0.8847; neighbours 3 O at 1.69–1.83 Å
As ×2 at 0.8893 0.7125 0.2388; neighbours 3 O at 1.69–1.84 Å
O ×2 at 0.4883 0.7980 0.0587; neighbours 2 As at 1.83 Å, 2 Ba at 2.92–3.07 Å
O ×2 at 0.1969 0.7543 0.9138; neighbours 2 As at 1.82 Å, 2 Ba at 2.92–3.06 Å
O ×2 at 0.9206 0.7914 0.0442; neighbours 2 As at 1.83–1.84 Å, 2 Ba at 2.90–3.07 Å
O ×2 at 0.7268 0.8200 0.2743; neighbours 2 As at 1.81 Å, 1 Ba at 2.68 Å
O ×2 at 0.4427 0.8823 0.3488; neighbours 1 As at 1.70 Å, 3 Ba at 2.69–2.85 Å
O ×2 at 0.4664 0.7569 0.7550; neighbours 1 As at 1.69 Å, 2 Ba at 2.71–2.74 Å
O ×2 at 0.9428 0.7897 0.7425; neighbours 1 As at 1.69 Å, 2 Ba at 2.74–2.79 Å
O ×2 at 0.0510 0.8398 0.3343; neighbours 1 As at 1.69 Å, 2 Ba at 2.67 Å
O ×2 at 0.2949 0.2299 0.4313; neighbours 2 Ba at 3.01–3.23 Å
O ×2 at 0.0749 0.5277 0.4982; neighbours 1 O at 1.21 Å, 1 Ba at 3.18 Å
Volume 148.0 Å³ per formula unit, formation energy -13.13 eV per formula unit

---

### MgV5H20NO22
Space group P-1 (No. 2), 98 atoms in the conventional cell
Cell: a = 8.683 Å, b = 10.782 Å, c = 11.063 Å, α = 65.72 °, β = 73.74 °, γ = 72.21 °
Mg ×2 at 0.2786 0.2378 0.2847; neighbours 6 O at 2.03–2.07 Å
V ×2 at 0.8231 0.9927 0.9806; neighbours 6 O at 1.68–2.13 Å
V ×2 at 0.1115 0.7247 0.0491; neighbours 6 O at 1.61–2.24 Å
V ×2 at 0.1539 0.9501 0.7710; neighbours 6 O at 1.61–2.23 Å
V ×2 at 0.1248 0.7808 0.2999; neighbours 6 O at 1.60–2.33 Å
V ×2 at 0.7979 0.7634 0.2586; neighbours 6 O at 1.60–2.30 Å
H ×2 at 0.4689 0.3550 0.0663; neighbours 1 O at 0.98 Å
H ×2 at 0.5240 0.3826 0.1758; neighbours 1 O at 0.96 Å
H ×2 at 0.1764 0.4865 0.3088; neighbours 1 O at 0.97 Å
H ×2 at 0.1136 0.3803 0.4496; neighbours 1 O at 0.97 Å
H ×2 at 0.5345 0.1554 0.4099; neighbours 1 O at 0.97 Å
H ×2 at 0.3860 0.1189 0.5302; neighbours 1 O at 0.98 Å
H ×2 at 0.5135 0.0238 0.2392; neighbours 1 O at 0.97 Å
H ×2 at 0.3615 0.0112 0.2003; neighbours 1 O at 0.97 Å
H ×2 at 0.1129 0.2591 0.1024; neighbours 1 O at 0.98 Å
H ×2 at 0.1935 0.3891 0.0449; neighbours 1 O at 0.96 Å
H ×2 at 0.0619 0.1063 0.4931; neighbours 1 O at 0.98 Å
H ×2 at 0.0711 0.0663 0.3698; neighbours 1 O at 0.98 Å
H ×2 at 0.5629 0.7459 0.0706; neighbours 1 O at 0.97 Å
H ×2 at 0.4351 0.6550 0.1333; neighbours 1 O at 0.97 Å
H ×2 at 0.4452 0.5438 0.3740; neighbours 1 O at 0.96 Å
H ×2 at 0.5571 0.6060 0.5319; neighbours 1 O at 0.97 Å
H ×2 at 0.1008 0.6785 0.6683; neighbours 1 N at 1.02 Å
H ×2 at 0.1238 0.5079 0.7590; neighbours 1 N at 1.03 Å
H ×2 at 0.7078 0.4232 0.3266; neighbours 1 N at 1.03 Å
H ×2 at 0.8222 0.3879 0.1916; neighbours 1 N at 1.02 Å
N ×2 at 0.8261 0.4063 0.2740; neighbours 4 H at 1.02 Å
O ×2 at 0.9779 0.8570 0.9083; neighbours 3 V at 1.93–2.01 Å
O ×2 at 0.6992 0.8857 0.0886; neighbours 2 V at 1.68–2.05 Å
O ×2 at 0.2404 0.8688 0.9414; neighbours 3 V at 1.89–1.98 Å
O ×2 at 0.7368 0.0888 0.8404; neighbours 2 V at 1.70–2.01 Å
O ×2 at 0.9806 0.9020 0.1212; neighbours 6 V at 2.09–2.33 Å
O ×2 at 0.2032 0.6105 0.9787; neighbours 1 V at 1.61 Å
O ×2 at 0.2128 0.6722 0.1917; neighbours 2 V at 1.82–1.87 Å
O ×2 at 0.9278 0.6618 0.1539; neighbours 2 V at 1.82 Å
O ×2 at 0.9998 0.0569 0.6633; neighbours 2 V at 1.83–1.89 Å
O ×2 at 0.2514 0.8341 0.7038; neighbours 1 V at 1.61 Å
O ×2 at 0.7113 0.9292 0.2998; neighbours 2 V at 1.80–1.90 Å
O ×2 at 0.9449 0.7015 0.3715; neighbours 2 V at 1.82 Å
O ×2 at 0.2337 0.7052 0.4159; neighbours 1 V at 1.60 Å
O ×2 at 0.6578 0.6775 0.3458; neighbours 1 V at 1.60 Å
O ×2 at 0.4371 0.3597 0.1566; neighbours 2 H at 0.96–0.98 Å, 1 Mg at 2.03 Å
O ×2 at 0.1418 0.3983 0.3531; neighbours 2 H at 0.97 Å, 1 Mg at 2.07 Å
O ×2 at 0.4181 0.1572 0.4324; neighbours 2 H at 0.97 Å, 1 Mg at 2.05 Å
O ×2 at 0.4029 0.0721 0.2222; neighbours 2 H at 0.97 Å, 1 Mg at 2.06 Å
O ×2 at 0.1501 0.3214 0.1269; neighbours 2 H at 0.96–0.98 Å, 1 Mg at 2.07 Å
O ×2 at 0.0877 0.1381 0.3943; neighbours 2 H at 0.98 Å, 1 Mg at 2.07 Å
O ×2 at 0.4518 0.3452 0.9137; neighbours 2 H at 0.97 Å
O ×2 at 0.4883 0.4488 0.3780; neighbours 2 H at 0.96 Å
Volume 442.3 Å³ per formula unit, formation energy -78.25 eV per formula unit

---

### Li2Fe5O5F7
Space group P1 (No. 1), 19 atoms in the conventional cell
Cell: a = 5.752 Å, b = 5.858 Å, c = 6.032 Å, α = 99.66 °, β = 99.69 °, γ = 99.03 °
Li ×1 at 0.8695 0.6823 0.4108; neighbours 5 F at 1.86–2.27 Å, 1 O at 2.15 Å
Li ×1 at 0.3057 0.5984 0.1196; neighbours 4 F at 1.93–2.08 Å, 1 O at 2.14 Å
Fe ×1 at 0.6481 0.3886 0.8404; neighbours 4 O at 1.89–2.09 Å, 2 F at 2.03–2.13 Å
Fe ×1 at 0.1375 0.3404 0.5889; neighbours 4 O at 1.93–2.03 Å, 2 F at 2.03–2.13 Å
Fe ×1 at 0.6208 0.1559 0.3480; neighbours 3 O at 1.93–2.02 Å, 3 F at 1.96–2.07 Å
Fe ×1 at 0.9834 0.0046 0.0167; neighbours 2 O at 1.87–1.89 Å, 4 F at 1.96–2.04 Å
Fe ×1 at 0.4132 0.8654 0.6832; neighbours 3 O at 1.87–2.01 Å, 3 F at 2.00–2.24 Å
O ×1 at 0.6806 0.0658 0.8906; neighbours 3 Fe at 1.89–2.00 Å
O ×1 at 0.3941 0.1664 0.5702; neighbours 4 Fe at 1.93–2.09 Å
O ×1 at 0.9409 0.1161 0.3133; neighbours 3 Fe at 1.87–1.98 Å
O ×1 at 0.4116 0.5860 0.7950; neighbours 3 Fe at 1.87–2.03 Å, 1 Li at 2.14 Å
O ×1 at 0.8200 0.4060 0.6011; neighbours 3 Fe at 1.89–1.98 Å, 1 Li at 2.15 Å
F ×1 at 0.1268 0.2946 0.9309; neighbours 2 Fe at 1.96–2.13 Å, 1 Li at 1.97 Å
F ×1 at 0.1803 0.5903 0.3954; neighbours 2 Li at 1.93–1.96 Å, 2 Fe at 2.03–2.24 Å
F ×1 at 0.5743 0.4069 0.1766; neighbours 2 Fe at 1.96–2.13 Å, 2 Li at 2.06–2.25 Å
F ×1 at 0.0730 0.8735 0.7147; neighbours 2 Fe at 2.00–2.04 Å, 1 Li at 2.04 Å
F ×1 at 0.6090 0.8305 0.4395; neighbours 1 Li at 1.86 Å, 2 Fe at 2.00–2.07 Å
F ×1 at 0.8876 0.6714 0.0367; neighbours 2 Fe at 1.97–2.03 Å, 1 Li at 2.27 Å
F ×1 at 0.3236 0.9570 0.1283; neighbours 2 Fe at 2.03 Å, 1 Li at 2.08 Å
Volume 193.9 Å³ per formula unit, formation energy -43.12 eV per formula unit

---

### Mn2ClO3
Space group Pnma (No. 62), 24 atoms in the conventional cell
Cell: a = 5.774 Å, b = 6.493 Å, c = 8.253 Å
Mn ×4 at 0.0000 0.5000 0.5000; neighbours 4 O at 1.93 Å, 2 Cl at 2.55 Å
Mn ×4 at 0.1858 0.7500 0.2493; neighbours 5 O at 1.88–1.95 Å, 1 Cl at 2.32 Å
Cl ×4 at 0.3383 0.2500 0.4692; neighbours 3 Mn at 2.32–2.55 Å
O ×4 at 0.1805 0.7500 0.4766; neighbours 3 Mn at 1.88–1.94 Å
O ×8 at 0.4422 0.5578 0.2261; neighbours 3 Mn at 1.89–1.95 Å
Volume 77.3 Å³ per formula unit, formation energy -10.05 eV per formula unit

---

### Li2SbPO2F6
Space group P1 (No. 1), 24 atoms in the conventional cell
Cell: a = 5.134 Å, b = 7.984 Å, c = 8.671 Å, α = 86.24 °, β = 76.19 °, γ = 81.30 °
Li ×1 at 0.1384 0.5510 0.9762; neighbours 3 F at 1.85–1.96 Å, 2 O at 2.10–2.20 Å
Li ×1 at 0.3000 0.9004 0.5712; neighbours 2 F at 1.80–1.88 Å, 2 O at 1.99–2.00 Å
Li ×1 at 0.7381 0.0433 0.4929; neighbours 2 F at 1.83–1.88 Å, 2 O at 1.98–2.05 Å
Li ×1 at 0.7270 0.3516 0.2751; neighbours 5 F at 1.88–2.02 Å
Sb ×1 at 0.3195 0.1883 0.1619; neighbours 4 F at 1.95–2.16 Å
Sb ×1 at 0.6666 0.8210 0.8428; neighbours 4 F at 1.92–2.21 Å
P ×1 at 0.2768 0.2652 0.7229; neighbours 2 O at 1.48 Å, 2 F at 1.54 Å
P ×1 at 0.7574 0.7533 0.2819; neighbours 2 O at 1.47 Å, 2 F at 1.54–1.56 Å
O ×1 at 0.2497 0.3034 0.8910; neighbours 1 P at 1.48 Å, 1 Li at 2.10 Å
O ×1 at 0.4083 0.0953 0.6637; neighbours 1 P at 1.49 Å, 2 Li at 1.98–2.00 Å
O ×1 at 0.5733 0.8973 0.3658; neighbours 1 P at 1.48 Å, 2 Li at 1.99–2.05 Å
O ×1 at 0.8502 0.7544 0.1079; neighbours 1 P at 1.47 Å, 1 Li at 2.20 Å
F ×1 at 0.9449 0.1577 0.3317; neighbours 2 Li at 1.83–1.88 Å, 1 Sb at 2.16 Å
F ×1 at 0.4232 0.4009 0.6180; neighbours 1 P at 1.54 Å
F ×1 at 0.0040 0.7126 0.3565; neighbours 1 P at 1.54 Å
F ×1 at 0.0992 0.4114 0.1730; neighbours 1 Sb at 1.96 Å, 2 Li at 1.96–2.02 Å
F ×1 at 0.4348 0.6600 0.9695; neighbours 1 Li at 1.85 Å, 1 Sb at 1.98 Å
F ×1 at 0.5195 0.7476 0.6765; neighbours 1 Li at 1.88 Å, 1 Sb at 1.94 Å
F ×1 at 0.4006 0.2503 0.3573; neighbours 1 Li at 1.93 Å, 1 Sb at 1.95 Å
F ×1 at 0.6414 0.3067 0.0830; neighbours 1 Li at 1.89 Å, 1 Sb at 1.99 Å
F ×1 at 0.9566 0.6354 0.8103; neighbours 1 Sb at 1.92 Å, 1 Li at 1.93 Å
F ×1 at 0.9983 0.3015 0.6822; neighbours 1 P at 1.54 Å
F ×1 at 0.6227 0.5902 0.3388; neighbours 1 P at 1.56 Å, 1 Li at 1.98 Å
F ×1 at 0.9357 0.9166 0.6276; neighbours 2 Li at 1.80–1.88 Å, 1 Sb at 2.21 Å
Volume 170.5 Å³ per formula unit, formation energy -32.29 eV per formula unit

---

### Be2La2GeO7
Space group P-42_1m (No. 113), 24 atoms in the conventional cell
Cell: a = 7.650 Å, c = 4.939 Å
La ×4 at 0.1609 0.3391 0.5027; neighbours 8 O at 2.40–2.68 Å
Be ×4 at 0.8676 0.3676 0.0377; neighbours 4 O at 1.57–1.74 Å
Ge ×2 at 0.0000 0.0000 0.0000; neighbours 4 O at 1.75 Å
O ×8 at 0.4238 0.3267 0.8015; neighbours 1 Be at 1.74 Å, 1 Ge at 1.75 Å, 2 La at 2.50–2.68 Å
O ×2 at 0.5000 0.0000 0.8335; neighbours 2 Be at 1.57 Å, 2 La at 2.41 Å
O ×4 at 0.6416 0.8584 0.2811; neighbours 1 Be at 1.58 Å, 3 La at 2.40–2.55 Å
Volume 144.5 Å³ per formula unit, formation energy -38.70 eV per formula unit

---

### CdMn7O12
Space group R-3 (No. 148), 60 atoms in the conventional cell
Cell: a = 10.410 Å, c = 6.314 Å
Mn ×9 at 0.1667 0.3333 0.3333; neighbours 6 O at 1.91–2.68 Å
Mn ×9 at 0.1667 0.3333 0.8333; neighbours 6 O at 1.89–2.03 Å
Mn ×3 at 0.0000 0.0000 0.5000; neighbours 6 O at 1.90 Å
Cd ×3 at 0.6667 0.3333 0.3333; neighbours 6 O at 2.56 Å
O ×18 at 0.5232 0.1806 0.6569; neighbours 3 Mn at 1.90–2.03 Å, 1 Cd at 2.56 Å
O ×18 at 0.3913 0.2841 0.4150; neighbours 4 Mn at 1.89–2.68 Å
Volume 197.6 Å³ per formula unit, formation energy -38.33 eV per formula unit

---

### YFe6Sn6
Space group Immm (No. 71), 78 atoms in the conventional cell
Cell: a = 5.395 Å, b = 8.879 Å, c = 27.959 Å
Y ×2 at 0.5000 0.0000 0.0000; neighbours 8 Sn at 2.99–3.13 Å, 12 Fe at 3.47 Å
Y ×4 at 0.5000 0.5000 0.6691; neighbours 8 Sn at 3.00–3.16 Å, 12 Fe at 3.44–3.52 Å
Fe ×4 at 0.5000 0.7465 0.5000; neighbours 4 Fe at 2.69 Å, 6 Sn at 2.70–2.81 Å, 2 Y at 3.47 Å
Fe ×8 at 0.7500 0.7500 0.7500; neighbours 4 Fe at 2.69 Å, 6 Sn at 2.70–2.82 Å, 2 Y at 3.44 Å
Fe ×8 at 0.5000 0.7521 0.8333; neighbours 6 Sn at 2.68–2.81 Å, 4 Fe at 2.69 Å, 2 Y at 3.48 Å
Fe ×16 at 0.7503 0.7471 0.5833; neighbours 6 Sn at 2.68–2.81 Å, 4 Fe at 2.69 Å, 2 Y at 3.47–3.52 Å
Sn ×4 at 0.0000 0.8370 0.5000; neighbours 6 Fe at 2.81 Å, 7 Sn at 2.89–3.43 Å, 1 Y at 2.99 Å
Sn ×4 at 0.5000 0.0000 0.5553; neighbours 6 Fe at 2.73 Å, 9 Sn at 3.10–3.43 Å
Sn ×4 at 0.0000 0.5000 0.6120; neighbours 6 Fe at 2.68–2.70 Å, 3 Sn at 3.12 Å, 3 Y at 3.13 Å
Sn ×4 at 0.0000 0.5000 0.7238; neighbours 6 Fe at 2.70–2.72 Å, 2 Y at 3.10 Å, 5 Sn at 3.12–3.40 Å
Sn ×4 at 0.5000 0.5000 0.5563; neighbours 6 Fe at 2.68 Å, 3 Sn at 3.12–3.15 Å, 3 Y at 3.12–3.16 Å
Sn ×4 at 0.0000 0.0000 0.6100; neighbours 6 Fe at 2.72–2.74 Å, 9 Sn at 3.07–3.44 Å
Sn ×4 at 0.0000 0.0000 0.7197; neighbours 6 Fe at 2.68–2.73 Å, 7 Sn at 3.07–3.41 Å, 1 Y at 3.11 Å
Sn ×8 at 0.5000 0.8375 0.6661; neighbours 6 Fe at 2.80–2.82 Å, 7 Sn at 2.89–3.44 Å, 1 Y at 3.00 Å
Volume 223.2 Å³ per formula unit, formation energy -2.25 eV per formula unit